LiXO2 in R-3m (No. 166): X = V, Cr, Fe and Co (calculated, ±3 kJ/mol per atom)

{"compound": "LiVO2", "a (Å)": "2.908", "c (Å)": "14.447", "X–O distance (Å)": "2.01", "energy of formation (kJ/mol)": "-972"}
{"compound": "LiCrO2", "a (Å)": "2.892", "c (Å)": "14.293", "X–O distance (Å)": "1.99", "energy of formation (kJ/mol)": "-931"}
{"compound": "LiFeO2", "a (Å)": "2.933", "c (Å)": "14.401", "X–O distance (Å)": "2.02", "energy of formation (kJ/mol)": "-757"}
{"compound": "LiCoO2", "a (Å)": "2.801", "c (Å)": "13.923", "X–O distance (Å)": "1.91", "energy of formation (kJ/mol)": "-682"}

* * *

Reactions of solids, 0 K

Li2O + 3 SiO2 -> Li2Si3O7   -33 ± 5 kcal/mol
2 Na2O + As2O5 -> Na4As2O7   -161 ± 5 kcal/mol
P2O5 + SiO2 -> SiP2O7   -28 ± 4 kcal/mol
GaN + 3 AlN -> Al3GaN4   1 ± 6 kcal/mol
3 ZnSe + 2 Na2Se -> Na4Zn3Se5   -3 ± 8 kcal/mol
2 CrO3 + BaO -> BaCr2O7   -76 ± 4 kcal/mol